## Coordination of Ag by F alone, 347 crystal sites (calculated)

| neighbours | share |
| --- | --- |
| 6 | 67% |
| 4 | 18% |
| 5 | 8% |
| 3 | 2% |
| 7 | 2% |
| other | 2% |

---

## Coordination of Ag by I alone, 176 crystal sites

neighbours,share
4,51%
6,44%
5,4%
other,1%